Mixtures of solids and their lowest-energy products at 0 K (computed, from a machine-learned potential)

3 OsBr4 + 4 Nd = 3 Os + 4 NdBr3   -33.03 ± 0.4 eV
TiO2 + PbO = PbTiO3   -0.27 ± 0.08 eV
ScCl3 + UCl6: no products of lower energy found
3 GeBr2 + 2 Cr = 3 Ge + 2 CrBr3   -2.86 ± 0.2 eV
3 Tl2S + 2 Al = 6 Tl + Al2S3   -4.00 ± 0.4 eV
LaBr3 + PrBr3: no products of lower energy found


OsBr4 + 2 Eu ⟶ Os + 2 EuBr2   −13.88 ± 0.14 eV
PtF4 + HF: no products of lower energy found
CrCl3 + Dy ⟶ Cr + DyCl3   −4.76 ± 0.1 eV